Relaxed crystal structures (calculated, ±0.05 eV per atom)

Dy5B3O13
Space group P6_3/m (No. 176), 42 atoms in the conventional cell
Cell: a = 8.807 Å, c = 6.647 Å
Dy ×4 at 0.6667 0.3333 0.0025
Dy ×6 at 0.2396 0.9887 0.2500
B ×6 at 0.3986 0.3677 0.2500
O ×12 at 0.3451 0.2530 0.0702
O ×6 at 0.1589 0.6766 0.2500
O ×2 at 0.0000 0.0000 0.2500
O ×6 at 0.5909 0.4671 0.2500
Volume 223.2 Å³ per formula unit, formation energy −70.48 eV per formula unit

C3H16N6O2S3
Space group C2/c (No. 15), 120 atoms in the conventional cell
Cell: a = 8.032 Å, b = 8.730 Å, c = 16.475 Å, β = 90.80 °
H ×8 at 0.8546 0.0890 0.9428
H ×8 at 0.5058 0.7246 0.9703
H ×8 at 0.6933 0.9766 0.0362
H ×8 at 0.7082 0.0327 0.1380
H ×8 at 0.1291 0.9932 0.7245
H ×8 at 0.2358 0.1652 0.7075
H ×8 at 0.7718 0.8172 0.9121
H ×8 at 0.6143 0.8999 0.8818
C ×8 at 0.3715 0.6357 0.0632
C ×4 at 0.5000 0.6877 0.7500
S ×8 at 0.4707 0.7389 0.1383
S ×4 at 0.5000 0.8850 0.7500
N ×8 at 0.4139 0.6511 0.9861
N ×8 at 0.7519 0.0366 0.0809
N ×8 at 0.1318 0.1093 0.7256
O ×8 at 0.6719 0.8685 0.9314
Volume 288.8 Å³ per formula unit, formation energy −11.29 eV per formula unit

Li4Mg23B54
Space group P6/mmm (No. 191), 81 atoms in the conventional cell
Cell: a = 3.058 Å, c = 94.531 Å
Li ×2 at 0.0000 0.0000 0.5555
Li ×2 at 0.0000 0.0000 0.3335
Mg ×2 at 0.0000 0.0000 0.7032
Mg ×2 at 0.0000 0.0000 0.2595
Mg ×2 at 0.0000 0.0000 0.4077
Mg ×2 at 0.0000 0.0000 0.9630
Mg ×2 at 0.0000 0.0000 0.1111
Mg ×2 at 0.0000 0.0000 0.2224
Mg ×2 at 0.0000 0.0000 0.5188
Mg ×2 at 0.0000 0.0000 0.6299
Mg ×2 at 0.0000 0.0000 0.8147
Mg ×2 at 0.0000 0.0000 0.8518
Mg ×2 at 0.0000 0.0000 0.9259
Mg ×1 at 0.0000 0.0000 0.0000
B ×4 at 0.6667 0.3333 0.7219
B ×4 at 0.6667 0.3333 0.7962
B ×4 at 0.6667 0.3333 0.7591
B ×4 at 0.6667 0.3333 0.8703
B ×4 at 0.6667 0.3333 0.8333
B ×4 at 0.6667 0.3333 0.9074
B ×4 at 0.6667 0.3333 0.9444
B ×4 at 0.6667 0.3333 0.9815
B ×4 at 0.6667 0.3333 0.3151
B ×4 at 0.6667 0.3333 0.3889
B ×4 at 0.6667 0.3333 0.3518
B ×4 at 0.6667 0.3333 0.4261
B ×2 at 0.6667 0.3333 0.5000
B ×4 at 0.6667 0.3333 0.4629
Volume 765.5 Å³ per formula unit, formation energy −11.17 eV per formula unit

RbTiS2
Space group R3m (No. 160), 12 atoms in the conventional cell
Cell: a = 3.631 Å, c = 22.752 Å
Rb ×3 at 0.6667 0.3333 0.1515
Ti ×3 at 0.6667 0.3333 0.3201
S ×3 at 0.3333 0.6667 0.2592
S ×3 at 0.3333 0.6667 0.0471
Volume 86.6 Å³ per formula unit, formation energy −5.98 eV per formula unit

CuNd2InS5
Space group Pnma (No. 62), 36 atoms in the conventional cell
Cell: a = 11.337 Å, b = 3.871 Å, c = 16.545 Å
Nd ×4 at 0.6353 0.7500 0.9056
Nd ×4 at 0.9763 0.7500 0.8196
In ×4 at 0.6946 0.7500 0.1389
Cu ×4 at 0.0867 0.7500 0.9960
S ×4 at 0.3886 0.7500 0.9634
S ×4 at 0.9857 0.7500 0.3057
S ×4 at 0.2398 0.7500 0.7702
S ×4 at 0.9019 0.7500 0.0794
S ×4 at 0.1841 0.7500 0.1155
Volume 181.5 Å³ per formula unit, formation energy −14.84 eV per formula unit

CuPbBi3S6
Space group Pmc2_1 (No. 26), 22 atoms in the conventional cell
Cell: a = 3.973 Å, b = 11.280 Å, c = 11.478 Å
Cu ×2 at 0.0000 0.0409 0.7302
Bi ×2 at 0.0000 0.5790 0.5285
Bi ×2 at 0.5000 0.9355 0.4764
Bi ×2 at 0.0000 0.7532 0.8503
Pb ×2 at 0.5000 0.7084 0.1749
S ×2 at 0.0000 0.4563 0.7179
S ×2 at 0.5000 0.0563 0.2769
S ×2 at 0.0000 0.1131 0.5376
S ×2 at 0.5000 0.3791 0.4454
S ×2 at 0.0000 0.1910 0.8726
S ×2 at 0.5000 0.2972 0.1190
Volume 257.2 Å³ per formula unit, formation energy −3.52 eV per formula unit

NbTe2
Space group P-3m1 (No. 164), 3 atoms in the conventional cell
Cell: a = 3.642 Å, c = 6.764 Å
Nb ×1 at 0.0000 0.0000 0.5000
Te ×2 at 0.6667 0.3333 0.2292
Volume 77.7 Å³ per formula unit, formation energy −1.60 eV per formula unit

Sm3Y5O12
Space group I2_12_12_1 (No. 24), 80 atoms in the conventional cell
Cell: a = 10.684 Å, b = 10.685 Å, c = 10.690 Å
Sm ×8 at 0.2491 0.2487 0.7478
Sm ×4 at 0.5000 0.2500 0.0296
Y ×4 at 0.5000 0.2500 0.5313
Y ×4 at 0.0306 0.0000 0.2500
Y ×4 at 0.7500 0.9680 0.0000
Y ×4 at 0.2500 0.9704 0.5000
Y ×4 at 0.9676 0.0000 0.7500
O ×8 at 0.1484 0.1196 0.3936
O ×8 at 0.6198 0.6050 0.3507
O ×8 at 0.6193 0.1080 0.6491
O ×8 at 0.3901 0.8531 0.6218
O ×8 at 0.3929 0.3508 0.3812
O ×8 at 0.3477 0.6180 0.3898
Volume 305.1 Å³ per formula unit, formation energy −77.99 eV per formula unit

---

Li2Mn3CrO8
Space group P6_3mc (No. 186), 28 atoms in the conventional cell
Cell: a = 5.690 Å, c = 9.312 Å
Li ×2 at 0.6667 0.3333 0.3935
Li ×2 at 0.0000 0.0000 0.4971
Mn ×6 at 0.8304 0.6609 0.7140
Cr ×2 at 0.6667 0.3333 0.9856
O ×6 at 0.8376 0.6752 0.1022
O ×6 at 0.5186 0.4814 0.8375
O ×2 at 0.6667 0.3333 0.6055
O ×2 at 0.0000 0.0000 0.8107
Volume 130.6 Å³ per formula unit, formation energy -29.70 eV per formula unit
Same arrangement of atoms: Li2Ti3VO8, Li2CoMn3O8, Li2Ti3SnO8, Li2NiMn3O8

---

NaNiO2
Space group P4/mmm (No. 123), 4 atoms in the conventional cell
Cell: a = 3.651 Å, c = 3.279 Å
Na ×1 at 0.0000 0.0000 0.5000
Ni ×1 at 0.5000 0.5000 0.0000
O ×2 at 0.5000 0.0000 0.0000
Volume 43.7 Å³ per formula unit, formation energy -4.31 eV per formula unit
Same arrangement of atoms: NaCuO2, BaAuO2, CaNiO2, AgBaO2

---

HfMo2
Space group Fmmm (No. 69), 12 atoms in the conventional cell
Cell: a = 3.216 Å, b = 4.745 Å, c = 13.501 Å
Hf ×4 at 0.5000 0.5000 0.0000
Mo ×8 at 0.0000 0.0000 0.3262
Volume 51.5 Å³ per formula unit, formation energy 0.20 eV per formula unit

---

Ni5Ga21
Space group Fmm2 (No. 42), 104 atoms in the conventional cell
Cell: a = 15.144 Å, b = 15.414 Å, c = 7.113 Å
Ga ×16 at 0.2043 0.3519 0.1444
Ga ×8 at 0.3666 0.0000 0.0150
Ga ×16 at 0.3492 0.2074 0.8190
Ga ×8 at 0.0000 0.3649 0.0154
Ga ×8 at 0.2081 0.0000 0.8479
Ga ×8 at 0.5000 0.1277 0.6484
Ga ×8 at 0.3690 0.5000 0.1534
Ga ×8 at 0.5000 0.3032 0.8340
Ga ×4 at 0.0000 0.0000 0.8291
Ni ×16 at 0.1481 0.3535 0.4856
Ni ×4 at 0.0000 0.5000 0.8475
Volume 415.1 Å³ per formula unit, formation energy -3.18 eV per formula unit

---

ZrRhSn
Space group P-62m (No. 189), 9 atoms in the conventional cell
Cell: a = 7.301 Å, c = 3.621 Å
Zr ×3 at 0.3964 0.3964 0.0000
Sn ×3 at 0.7323 0.7323 0.5000
Rh ×2 at 0.6667 0.3333 0.5000
Rh ×1 at 0.0000 0.0000 0.0000
Volume 55.7 Å³ per formula unit, formation energy -2.63 eV per formula unit
Same arrangement of atoms: ErPtSn, DyRhSn, SmPdTl, HoRhSn

---

CdCl2O4
Space group P2_12_12_1 (No. 19), 56 atoms in the conventional cell
Cell: a = 7.587 Å, b = 11.681 Å, c = 13.592 Å
Cd ×4 at 0.1697 0.9705 0.2682
Cd ×4 at 0.2902 0.0188 0.5132
Cl ×4 at 0.0240 0.0836 0.1351
Cl ×4 at 0.3549 0.8653 0.1431
Cl ×4 at 0.3834 0.1020 0.3562
Cl ×4 at 0.0897 0.8805 0.4272
O ×4 at 0.2280 0.3467 0.2576
O ×4 at 0.0718 0.6558 0.0818
O ×4 at 0.4839 0.7513 0.3637
O ×4 at 0.2060 0.3431 0.4827
O ×4 at 0.6007 0.1659 0.1469
O ×4 at 0.9256 0.8160 0.2154
O ×4 at 0.7592 0.9423 0.2847
O ×4 at 0.7929 0.1049 0.4517
Volume 150.6 Å³ per formula unit, formation energy -2.46 eV per formula unit